Crystal structures (calculated, machine-learned potential, ±5 kJ/mol per atom)

### NdHo3
Space group P6_3/mmc (No. 194), 8 atoms in the conventional cell
Cell: a = 7.128 Å, c = 5.662 Å
Nd ×2; neighbours 12 Ho at 3.51–3.56 Å, 6 Nd at 5.00 Å
Ho ×6; neighbours 8 Ho at 3.49–3.59 Å, 4 Nd at 3.51–3.56 Å
Volume 124.6 Å³ per formula unit, formation energy 4 kJ/mol
Same arrangement of atoms: ThZr3

### Nd2Ho2O5
Space group Pmm2 (No. 25), 9 atoms in the conventional cell
Cell: a = 3.927 Å, b = 3.947 Å, c = 10.835 Å
Nd ×1; neighbours 6 O at 2.19–2.73 Å
Nd ×1; neighbours 4 O at 2.19–2.24 Å
Ho ×1; neighbours 8 O at 2.33–2.44 Å
Ho ×1; neighbours 2 O at 2.14 Å
O ×1; neighbours 2 Nd at 2.28 Å, 2 Ho at 2.33 Å
O ×1; neighbours 2 Nd at 2.19 Å, 2 Ho at 2.44 Å
O ×1; neighbours 2 Ho at 2.14 Å, 2 Nd at 2.73 Å
O ×1; neighbours 2 Nd at 2.19 Å, 2 Ho at 2.43 Å
O ×1; neighbours 2 Nd at 2.24 Å, 2 Ho at 2.37 Å
Volume 167.9 Å³ per formula unit, formation energy -2840 kJ/mol